## Crystal structure (computed, ±0.05 eV per atom)

### W2H3P4O16
Space group P1 (No. 1), 25 atoms in the conventional cell
Cell: a = 4.861 Å, b = 7.104 Å, c = 8.266 Å, α = 89.67 °, β = 89.31 °, γ = 76.74 °
P ×1 at 0.9169 0.2588 0.3386; neighbours 4 O at 1.52–1.54 Å
P ×1 at 0.6175 0.2223 0.8463; neighbours 4 O at 1.47–1.61 Å
P ×1 at 0.3916 0.7669 0.1542; neighbours 4 O at 1.52–1.55 Å
P ×1 at 0.0832 0.7425 0.6620; neighbours 4 O at 1.52–1.54 Å
H ×1 at 0.6776 0.5522 0.4037; neighbours 1 O at 0.98 Å
H ×1 at 0.3366 0.4507 0.6003; neighbours 1 O at 0.98 Å
H ×1 at 0.0561 0.9785 0.0174; neighbours 1 O at 1.01 Å
W ×1 at 0.0014 0.4955 0.9970; neighbours 6 O at 1.86–2.01 Å
W ×1 at 0.4996 0.0014 0.5007; neighbours 6 O at 1.98–2.08 Å
O ×1 at 0.7786 0.7918 0.6062; neighbours 1 P at 1.52 Å, 1 W at 1.98 Å
O ×1 at 0.8894 0.3247 0.1627; neighbours 1 P at 1.52 Å, 1 W at 1.98 Å
O ×1 at 0.7800 0.3869 0.8388; neighbours 1 P at 1.55 Å, 1 W at 1.97 Å
O ×1 at 0.7544 0.4236 0.4480; neighbours 1 H at 0.98 Å, 1 P at 1.54 Å
O ×1 at 0.6608 0.6825 0.0514; neighbours 1 P at 1.55 Å, 1 W at 1.92 Å
O ×1 at 0.4899 0.7968 0.3235; neighbours 1 P at 1.52 Å, 1 W at 2.08 Å
O ×1 at 0.7729 0.0425 0.9227; neighbours 1 P at 1.47 Å
O ×1 at 0.7935 0.0819 0.3630; neighbours 1 P at 1.52 Å, 1 W at 2.00 Å
O ×1 at 0.2084 0.9189 0.6386; neighbours 1 P at 1.52 Å, 1 W at 2.00 Å
O ×1 at 0.2361 0.9595 0.0818; neighbours 1 H at 1.01 Å, 1 P at 1.53 Å
O ×1 at 0.5095 0.2056 0.6748; neighbours 1 P at 1.53 Å, 1 W at 2.06 Å
O ×1 at 0.3340 0.3174 0.9454; neighbours 1 P at 1.61 Å, 1 W at 1.86 Å
O ×1 at 0.2454 0.5762 0.5540; neighbours 1 H at 0.98 Å, 1 P at 1.54 Å
O ×1 at 0.2085 0.6180 0.1599; neighbours 1 P at 1.53 Å, 1 W at 2.01 Å
O ×1 at 0.1059 0.6773 0.8382; neighbours 1 P at 1.52 Å, 1 W at 1.98 Å
O ×1 at 0.2234 0.2094 0.3908; neighbours 1 P at 1.52 Å, 1 W at 1.98 Å
Volume 277.8 Å³ per formula unit, formation energy -51.60 eV per formula unit